# Relaxed crystal structures (calculated, ±0.05 eV per atom)

Li5SiN3
Space group P1 (No. 1), 144 atoms in the conventional cell
Cell: a = 8.066 Å, b = 8.085 Å, c = 20.380 Å, α = 97.61 °, β = 97.31 °, γ = 109.29 °
Li: neighbours 3 to 4 N at 1.86–2.50 Å
Si: neighbours 4 N at 1.70–1.90 Å
N: neighbours 0 to 2 Si at 1.70–1.90 Å, 5 to 8 Li at 1.86–2.50 Å
Volume 76.4 Å³ per formula unit, formation energy -7.75 eV per formula unit

Li2SiN2
Space group Pbca (No. 61), 160 atoms in the conventional cell
Cell: a = 9.856 Å, b = 9.866 Å, c = 14.937 Å
Li ×8 at 0.8998 0.8471 0.1227; neighbours 4 N at 1.96–2.36 Å
Li ×8 at 0.7926 0.0291 0.3754; neighbours 4 N at 1.95–2.12 Å
Li ×8 at 0.1383 0.7024 0.6220; neighbours 5 N at 2.03–2.41 Å
Li ×8 at 0.4591 0.6205 0.3745; neighbours 3 N at 1.97–2.19 Å
Li ×8 at 0.8963 0.9375 0.9790; neighbours 5 N at 2.12–2.32 Å
Li ×8 at 0.1697 0.1612 0.7274; neighbours 5 N at 2.12–2.47 Å
Li ×8 at 0.3092 0.3951 0.7844; neighbours 4 N at 2.08–2.27 Å
Li ×8 at 0.8634 0.4216 0.0375; neighbours 4 N at 2.03–2.19 Å
Si ×8 at 0.3584 0.1663 0.4438; neighbours 4 N at 1.72–1.81 Å
Si ×8 at 0.9330 0.6047 0.3132; neighbours 4 N at 1.74–1.79 Å
Si ×8 at 0.8913 0.6797 0.9426; neighbours 4 N at 1.72–1.76 Å
Si ×8 at 0.9124 0.1440 0.6996; neighbours 4 N at 1.72–1.78 Å
N ×8 at 0.6637 0.9747 0.2678; neighbours 2 Si at 1.72 Å, 4 Li at 2.08–2.41 Å
N ×8 at 0.7889 0.2804 0.1321; neighbours 2 Si at 1.74 Å, 4 Li at 1.98–2.47 Å
N ×8 at 0.9439 0.0407 0.1150; neighbours 2 Si at 1.74 Å, 4 Li at 1.96–2.32 Å
N ×8 at 0.5303 0.4337 0.3697; neighbours 2 Si at 1.73 Å, 4 Li at 1.97–2.21 Å
N ×8 at 0.9927 0.2750 0.7617; neighbours 2 Si at 1.78 Å, 5 Li at 2.03–2.36 Å
N ×8 at 0.7629 0.5873 0.9919; neighbours 2 Si at 1.72 Å, 4 Li at 2.03–2.39 Å
N ×8 at 0.0164 0.7505 0.5126; neighbours 2 Si at 1.76–1.81 Å, 5 Li at 2.08–2.26 Å
N ×8 at 0.8160 0.8055 0.8779; neighbours 2 Si at 1.74 Å, 4 Li at 1.95–2.14 Å
Volume 45.4 Å³ per formula unit, formation energy -5.44 eV per formula unit

* * *

# Relaxed crystal structures (±1.2 kcal/mol per atom)

### NaNbSe2
Space group P6_3/mmc (No. 194), 8 atoms in the conventional cell
Cell: a = 3.530 Å, c = 14.793 Å
Na ×2 at 0.0000 0.0000 0.0000; neighbours 6 Se at 2.90 Å
Nb ×2 at 0.0000 0.0000 0.2500; neighbours 6 Se at 2.62 Å
Se ×4 at 0.3333 0.6667 0.1392; neighbours 3 Nb at 2.62 Å, 3 Na at 2.90 Å
Volume 79.8 Å³ per formula unit, formation energy -111 kcal/mol

### NaNb6Te8
Space group P-3 (No. 147), 15 atoms in the conventional cell
Cell: a = 10.604 Å, c = 3.668 Å
Na ×1 at 0.0000 0.0000 0.5000; neighbours 6 Te at 3.37 Å, 2 Na at 3.67 Å
Nb ×6 at 0.5111 0.8984 0.2509; neighbours 6 Te at 2.78–2.98 Å, 6 Nb at 2.92–3.86 Å
Te ×6 at 0.6678 0.7303 0.2481; neighbours 4 Nb at 2.78–2.98 Å, 1 Na at 3.37 Å
Te ×2 at 0.6667 0.3333 0.2495; neighbours 6 Nb at 2.88 Å
Volume 357.2 Å³ per formula unit, formation energy -217 kcal/mol

### Na3Nd
Space group P2_1/m (No. 11), 8 atoms in the conventional cell
Cell: a = 8.825 Å, b = 3.501 Å, c = 9.229 Å, β = 95.51 °
Na ×2 at 0.8259 0.2500 0.4130; neighbours 10 Na at 3.50–3.89 Å, 2 Nd at 3.79 Å
Na ×2 at 0.9261 0.2500 0.8324; neighbours 9 Na at 3.50–3.89 Å, 3 Nd at 3.72–3.83 Å
Na ×2 at 0.5819 0.7500 0.6741; neighbours 9 Na at 3.50–3.82 Å, 3 Nd at 3.66–3.73 Å
Nd ×2 at 0.3452 0.2500 0.9291; neighbours 4 Nd at 3.40–3.50 Å, 8 Na at 3.66–3.83 Å
Volume 141.9 Å³ per formula unit, formation energy 15 kcal/mol

* * *

# Relaxed crystal structures (±0.05 eV per atom)

### Na16Zn11Sn16
Space group Ibam (No. 72), 344 atoms in the conventional cell
Cell: a = 16.029 Å, b = 27.607 Å, c = 19.014 Å
Na ×16 at 0.3309 0.1134 0.1497; neighbours 4 Zn at 3.18–3.30 Å, 6 Sn at 3.26–3.44 Å, 5 Na at 3.46–3.81 Å
Na ×8 at 0.8099 0.9411 0.5000; neighbours 7 Sn at 3.21–3.76 Å, 2 Zn at 3.44 Å, 6 Na at 3.77–3.88 Å
Na ×8 at 0.5169 0.6307 0.5000; neighbours 7 Sn at 3.30–3.61 Å, 3 Zn at 3.41–3.48 Å, 6 Na at 3.56–4.02 Å
Na ×16 at 0.0809 0.0790 0.3204; neighbours 6 Sn at 3.22–3.50 Å, 6 Na at 3.73–4.02 Å
Na ×16 at 0.5110 0.8265 0.5945; neighbours 5 Zn at 3.20–3.43 Å, 7 Sn at 3.22–3.54 Å, 4 Na at 3.49–3.69 Å
Na ×16 at 0.6915 0.8965 0.6588; neighbours 6 Sn at 3.25–3.70 Å, 6 Na at 3.52–3.77 Å, 3 Zn at 3.54–3.59 Å
Na ×16 at 0.5061 0.7061 0.6518; neighbours 5 Sn at 3.28–3.43 Å, 4 Zn at 3.34–3.41 Å, 6 Na at 3.50–3.82 Å
Na ×8 at 0.3952 0.0000 0.2500; neighbours 8 Sn at 3.20–3.55 Å, 5 Na at 3.36–3.81 Å, 2 Zn at 3.52 Å
Na ×8 at 0.7232 0.5797 0.5000; neighbours 5 Zn at 3.10–3.17 Å, 7 Sn at 3.15–3.67 Å, 4 Na at 3.46–3.86 Å
Na ×16 at 0.2003 0.1947 0.2491; neighbours 4 Sn at 3.12–3.34 Å, 5 Zn at 3.23–3.33 Å, 6 Na at 3.44–3.96 Å
Zn ×16 at 0.6943 0.6802 0.5772; neighbours 3 Zn at 2.65–2.94 Å, 3 Sn at 2.76–2.80 Å, 5 Na at 3.17–3.48 Å
Zn ×8 at 0.9168 0.5829 0.5000; neighbours 2 Zn at 2.66 Å, 4 Sn at 2.72–3.16 Å, 5 Na at 3.10–3.43 Å
Zn ×8 at 0.9195 0.7595 0.5000; neighbours 4 Sn at 2.73–2.85 Å, 2 Zn at 2.84 Å, 5 Na at 3.32–3.41 Å
Zn ×8 at 0.6828 0.8275 0.5000; neighbours 4 Sn at 2.73–2.81 Å, 2 Zn at 2.78 Å, 4 Na at 3.29–3.57 Å
Zn ×16 at 0.8286 0.7297 0.6209; neighbours 3 Zn at 2.60–2.84 Å, 3 Sn at 2.81–2.84 Å, 5 Na at 3.26–3.40 Å
Zn ×16 at 0.6831 0.7711 0.6212; neighbours 3 Zn at 2.60–2.78 Å, 3 Sn at 2.84–2.94 Å, 5 Na at 3.20–3.54 Å
Zn ×16 at 0.3510 0.0083 0.0692; neighbours 2 Zn at 2.63–2.66 Å, 4 Sn at 2.77–2.99 Å, 5 Na at 3.13–3.59 Å
Sn ×16 at 0.0764 0.0260 0.0781; neighbours 4 Sn at 2.84–2.97 Å, 5 Na at 3.15–3.50 Å
Sn ×16 at 0.5953 0.7922 0.7501; neighbours 2 Zn at 2.81–2.89 Å, 2 Sn at 3.02–3.05 Å, 8 Na at 3.17–3.70 Å
Sn ×8 at 0.5000 0.8866 0.7500; neighbours 4 Sn at 3.02 Å, 8 Na at 3.31–3.55 Å
Sn ×16 at 0.5065 0.9465 0.6170; neighbours 3 Zn at 2.77–2.99 Å, 3 Sn at 2.92–3.02 Å, 5 Na at 3.32–3.43 Å
Sn ×8 at 0.8422 0.6713 0.5000; neighbours 6 Zn at 2.72–2.82 Å, 5 Na at 3.17–3.27 Å
Sn ×8 at 0.6136 0.9177 0.5000; neighbours 4 Zn at 2.73–3.16 Å, 2 Sn at 2.92 Å, 5 Na at 3.21–3.50 Å
Sn ×8 at 0.5920 0.7419 0.5000; neighbours 6 Zn at 2.77–2.84 Å, 5 Na at 3.22–3.35 Å
Sn ×16 at 0.2229 0.0121 0.1665; neighbours 1 Zn at 2.77 Å, 3 Sn at 2.91–3.24 Å, 6 Na at 3.20–3.76 Å
Sn ×16 at 0.1282 0.1087 0.1616; neighbours 1 Zn at 2.76 Å, 2 Sn at 2.90–3.07 Å, 7 Na at 3.12–3.61 Å
Sn ×16 at 0.8293 0.8288 0.5807; neighbours 4 Zn at 2.81–2.94 Å, 1 Sn at 3.07 Å, 6 Na at 3.25–3.56 Å
Volume 1051.7 Å³ per formula unit, formation energy -7.43 eV per formula unit

### NaSrTl2
Space group Fm-3m (No. 225), 16 atoms in the conventional cell
Cell: a = 7.748 Å
Na ×4 at 0.0000 0.0000 0.0000; neighbours 8 Tl at 3.36 Å, 6 Sr at 3.87 Å
Sr ×4 at 0.5000 0.5000 0.5000; neighbours 8 Tl at 3.36 Å, 6 Na at 3.87 Å
Tl ×8 at 0.7500 0.7500 0.7500; neighbours 4 Sr at 3.36 Å, 4 Na at 3.36 Å
Volume 116.3 Å³ per formula unit, formation energy -1.32 eV per formula unit
Same arrangement of atoms: PuAu2Sn, YbYPt2, LaHoTl2, YLuIn2

* * *

# NaZ3 in I4/mmm (No. 139): Z = Al, In and Tl (±0.05 eV/atom)

{"compound": "NaAl3", "a (Å)": "4.249", "c (Å)": "8.324", "shortest distance from Z (Å)": "2.97", "formation energy from the elements (eV/atom)": "0.180"}
{"compound": "NaIn3", "a (Å)": "4.606", "c (Å)": "9.310", "shortest distance from Z (Å)": "3.26", "formation energy from the elements (eV/atom)": "−0.090"}
{"compound": "NaTl3", "a (Å)": "4.700", "c (Å)": "9.525", "shortest distance from Z (Å)": "3.32", "formation energy from the elements (eV/atom)": "−0.102"}

* * *

# Relaxed crystal structures (±5 kJ/mol per atom)

Na
Space group P6_3/mmc (No. 194), 4 atoms in the conventional cell
Cell: a = 3.742 Å, c = 12.248 Å
Na ×2 at 0.6667 0.3333 0.7500
Na ×2 at 0.0000 0.0000 0.0000
Volume 37.1 Å³ per formula unit, formation energy 0 kJ/mol
Same arrangement of atoms: Er, Rh, Hg, Al

MgMn6O10F2
Space group P-1 (No. 2), 19 atoms in the conventional cell
Cell: a = 5.581 Å, b = 5.747 Å, c = 7.540 Å, α = 106.31 °, β = 99.74 °, γ = 112.67 °
Mg ×1 at 0.5000 0.0000 0.0000
Mn ×2 at 0.1793 0.4458 0.6245
Mn ×2 at 0.8696 0.9847 0.8212
Mn ×1 at 0.5000 0.5000 0.0000
Mn ×1 at 0.5000 0.0000 0.5000
O ×2 at 0.5338 0.6917 0.8281
O ×2 at 0.8526 0.7104 0.1794
O ×2 at 0.0815 0.8478 0.9028
O ×2 at 0.7334 0.8384 0.5574
O ×2 at 0.8024 0.3058 0.4998
F ×2 at 0.3872 0.8246 0.1816
Volume 203.4 Å³ per formula unit, formation energy −3917 kJ/mol

PdAl4Si
Space group R-3m (No. 166), 18 atoms in the conventional cell
Cell: a = 4.210 Å, c = 20.343 Å
Al ×6 at 0.6667 0.3333 0.9640
Al ×6 at 0.3333 0.6667 0.7874
Si ×3 at 0.6667 0.3333 0.8333
Pd ×3 at 0.3333 0.6667 0.6667
Volume 104.1 Å³ per formula unit, formation energy −178 kJ/mol

Rh10As4P
Space group R-3m (No. 166), 45 atoms in the conventional cell
Cell: a = 3.980 Å, c = 48.689 Å
As ×6 at 0.0000 0.0000 0.6013
As ×6 at 0.6667 0.3333 0.5338
P ×3 at 0.3333 0.6667 0.6667
Rh ×6 at 0.6667 0.3333 0.3811
Rh ×6 at 0.3333 0.6667 0.5168
Rh ×6 at 0.0000 0.0000 0.4492
Rh ×6 at 0.0000 0.0000 0.6516
Rh ×6 at 0.6667 0.3333 0.5845
Volume 222.6 Å³ per formula unit, formation energy −762 kJ/mol

MgMoW3Te4S4
Space group Cm (No. 8), 26 atoms in the conventional cell
Cell: a = 5.738 Å, b = 3.313 Å, c = 29.362 Å, β = 93.71 °
Mg ×2 at 0.8999 0.0000 0.8765
Te ×2 at 0.8663 0.0000 0.7694
Te ×2 at 0.9342 0.0000 0.9821
Te ×2 at 0.9768 0.0000 0.1105
Te ×2 at 0.8237 0.0000 0.6405
Mo ×2 at 0.1222 0.5000 0.0461
W ×2 at 0.7704 0.0000 0.4788
W ×2 at 0.0300 0.0000 0.2722
W ×2 at 0.1784 0.0000 0.7050
S ×2 at 0.7138 0.0000 0.3239
S ×2 at 0.0866 0.0000 0.4271
S ×2 at 0.1209 0.0000 0.5306
S ×2 at 0.1794 0.5000 0.2204
Volume 278.5 Å³ per formula unit, formation energy −531 kJ/mol

MgMn4Cr2O12
Space group C2 (No. 5), 38 atoms in the conventional cell
Cell: a = 8.618 Å, b = 4.953 Å, c = 9.615 Å, β = 90.40 °
Mg ×2 at 0.5000 0.3323 0.5000
Mn ×4 at 0.5859 0.2476 0.2260
Mn ×4 at 0.5842 0.7493 0.7618
Cr ×4 at 0.2501 0.7511 0.7617
O ×4 at 0.5813 0.4261 0.8624
O ×4 at 0.4219 0.5680 0.6557
O ×4 at 0.4262 0.0916 0.3437
O ×4 at 0.7494 0.0948 0.3408
O ×4 at 0.7467 0.9090 0.8628
O ×4 at 0.5774 0.9157 0.1379
Volume 205.2 Å³ per formula unit, formation energy −3740 kJ/mol

Fe21O32
Space group R32 (No. 155), 159 atoms in the conventional cell
Cell: a = 11.705 Å, c = 14.499 Å
Fe ×18 at 0.0021 0.5095 0.8738
Fe ×18 at 0.8425 0.4121 0.6677
Fe ×9 at 0.0000 0.7639 0.0000
Fe ×6 at 0.6667 0.3333 0.4650
Fe ×9 at 0.6667 0.8192 0.8333
Fe ×3 at 0.6667 0.3333 0.8333
O ×18 at 0.2591 0.4943 0.7564
O ×6 at 0.6667 0.3333 0.5977
O ×18 at 0.8427 0.6587 0.9198
O ×18 at 0.7451 0.4904 0.7489
O ×18 at 0.4254 0.3503 0.5886
O ×18 at 0.9058 0.3329 0.5788
Volume 573.4 Å³ per formula unit, formation energy −8424 kJ/mol

Eu2Ni5Cu5
Space group Pmmm (No. 47), 12 atoms in the conventional cell
Cell: a = 3.964 Å, b = 5.028 Å, c = 8.760 Å
Eu ×1 at 0.0000 0.0000 0.5000
Eu ×1 at 0.0000 0.5000 0.0000
Cu ×2 at 0.0000 0.0000 0.8336
Cu ×2 at 0.0000 0.5000 0.3277
Cu ×1 at 0.5000 0.5000 0.5000
Ni ×1 at 0.5000 0.0000 0.0000
Ni ×4 at 0.5000 0.2516 0.7549
Volume 174.6 Å³ per formula unit, formation energy −125 kJ/mol

* * *

# NaT3 in Fm-3m (No. 225): T = Y, Nb, Ru and Cd (±0.05 eV/atom)

compound  a (Å)  volume per formula unit (Å³)  energy of formation (eV/atom)
NaY3      8.027  129.3                         0.329
NaNb3     6.666  74.0                          0.806
NaRu3     6.113  57.1                          0.876
NaCd3     7.013  86.2                          -0.047

* * *

# Na3E in P6_3/mmc (No. 194): E = Zn, Cd and Hg (±5 kJ/mol per atom)

| compound | a (Å) | c (Å) | E–Na distance (Å) | formation energy from the elements (kJ/mol) |
| --- | --- | --- | --- | --- |
| Na3Zn | 6.920 | 5.475 | 3.33 | 35 |
| Na3Cd | 6.990 | 5.627 | 3.42 | -1 |
| Na3Hg | 6.884 | 5.443 | 3.31 | -50 |

* * *

# NaG3 in P6_3/mmc (No. 194): G = Gd, Tb, Dy and Yb (±0.05 eV per atom)

compound	a (Å)	c (Å)	volume per formula unit (Å³)	energy of formation (eV per formula unit)
NaGd3	7.191	5.845	130.9	1.07
NaTb3	7.140	5.782	127.6	1.18
NaDy3	7.105	5.735	125.4	1.22
NaYb3	7.719	6.278	162.0	0.32